Relaxed crystal structures (computed, ±0.03 eV per atom)

SiO2
Space group P4/mcc (No. 124), 60 atoms in the conventional cell
Cell: a = 8.449 Å, c = 13.946 Å
Si ×16 at 0.7490 0.9262 0.1083; neighbours 4 O at 1.60 Å
Si ×4 at 0.5000 0.0000 0.2500; neighbours 4 O at 1.61 Å
O ×16 at 0.6088 0.1109 0.3174; neighbours 2 Si at 1.60 Å
O ×8 at 0.6857 0.9069 0.0000; neighbours 2 Si at 1.61 Å
O ×16 at 0.8943 0.8072 0.1259; neighbours 2 Si at 1.61 Å
Volume 49.8 Å³ per formula unit, formation energy -9.43 eV per formula unit

SiO2
Space group Cmcm (No. 63), 120 atoms in the conventional cell
Cell: a = 9.692 Å, b = 25.609 Å, c = 8.304 Å
Si ×16 at 0.7055 0.3580 0.0618; neighbours 4 O at 1.60 Å
Si ×8 at 0.0000 0.0593 0.0577; neighbours 4 O at 1.59–1.61 Å
Si ×8 at 0.0000 0.2240 0.0671; neighbours 4 O at 1.60 Å
Si ×8 at 0.5000 0.1639 0.0635; neighbours 4 O at 1.60 Å
O ×8 at 0.6803 0.3475 0.2500; neighbours 2 Si at 1.60 Å
O ×16 at 0.8670 0.3602 0.0239; neighbours 2 Si at 1.60 Å
O ×16 at 0.6361 0.3108 0.9620; neighbours 2 Si at 1.61 Å
O ×16 at 0.6362 0.4125 0.0111; neighbours 2 Si at 1.61 Å
O ×4 at 0.5000 0.5000 0.0000; neighbours 2 Si at 1.59 Å
O ×4 at 0.0000 0.0626 0.2500; neighbours 2 Si at 1.60 Å
O ×4 at 0.0000 0.2448 0.2500; neighbours 2 Si at 1.61 Å
O ×8 at 0.0000 0.2734 0.9489; neighbours 2 Si at 1.60 Å
O ×4 at 0.5000 0.1478 0.2500; neighbours 2 Si at 1.60 Å
Volume 51.5 Å³ per formula unit, formation energy -9.48 eV per formula unit

SiO2
Space group C2/m (No. 12), 168 atoms in the conventional cell
Cell: a = 30.032 Å, b = 8.288 Å, c = 12.447 Å, β = 106.60 °
Si ×8 at 0.2097 0.1848 0.2665; neighbours 4 O at 1.60 Å
Si ×8 at 0.2953 0.8132 0.9696; neighbours 4 O at 1.60 Å
Si ×8 at 0.1921 0.8142 0.6263; neighbours 4 O at 1.60 Å
Si ×8 at 0.4498 0.3118 0.5724; neighbours 4 O at 1.60 Å
Si ×8 at 0.1402 0.3123 0.3892; neighbours 4 O at 1.60 Å
Si ×8 at 0.0488 0.6882 0.6615; neighbours 4 O at 1.60 Å
Si ×8 at 0.1424 0.1882 0.8104; neighbours 4 O at 1.60 Å
O ×8 at 0.4414 0.7920 0.4588; neighbours 2 Si at 1.61 Å
O ×8 at 0.0008 0.7648 0.3422; neighbours 2 Si at 1.61 Å
O ×8 at 0.1714 0.2950 0.5175; neighbours 2 Si at 1.60 Å
O ×4 at 0.2246 0.0000 0.2953; neighbours 2 Si at 1.61 Å
O ×4 at 0.3670 0.0000 0.6412; neighbours 2 Si at 1.60 Å
O ×8 at 0.4121 0.7185 0.2440; neighbours 2 Si at 1.60 Å
O ×8 at 0.3292 0.7445 0.2754; neighbours 2 Si at 1.61 Å
O ×8 at 0.1600 0.7088 0.9236; neighbours 2 Si at 1.60 Å
O ×8 at 0.2477 0.7984 0.6675; neighbours 2 Si at 1.61 Å
O ×8 at 0.3351 0.7263 0.6937; neighbours 2 Si at 1.60 Å
O ×8 at 0.3024 0.7116 0.8663; neighbours 2 Si at 1.60 Å
O ×4 at 0.2111 0.5000 0.0652; neighbours 2 Si at 1.60 Å
O ×8 at 0.0906 0.2270 0.3711; neighbours 2 Si at 1.60 Å
O ×4 at 0.1518 0.0000 0.8389; neighbours 2 Si at 1.61 Å
O ×4 at 0.4493 0.5000 0.5406; neighbours 2 Si at 1.61 Å
O ×4 at 0.1784 0.0000 0.5951; neighbours 2 Si at 1.61 Å
O ×4 at 0.2500 0.2500 0.0000; neighbours 2 Si at 1.60 Å
O ×4 at 0.0498 0.5000 0.6915; neighbours 2 Si at 1.60 Å
Volume 53.0 Å³ per formula unit, formation energy -9.48 eV per formula unit

SiO2
Space group Ia-3d (No. 230), 72 atoms in the conventional cell
Cell: a = 10.090 Å
Si ×24 at 0.2500 0.6250 0.5000; neighbours 4 O at 1.60 Å
O ×48 at 0.8750 0.7820 0.5320; neighbours 2 Si at 1.60 Å
Volume 42.8 Å³ per formula unit, formation energy -9.50 eV per formula unit